Relaxed crystal structures (calculated, from a machine-learned potential, ±5 kJ/mol per atom)

Rb3SmP2S8
Space group P2_1 (No. 4), 28 atoms in the conventional cell
Cell: a = 9.624 Å, b = 6.728 Å, c = 11.318 Å, β = 90.66 °
Rb ×2 at 0.3642 0.1969 0.5862; neighbours 11 S at 3.26–3.95 Å
Rb ×2 at 0.8401 0.6923 0.9340; neighbours 10 S at 3.33–4.01 Å
Rb ×2 at 0.6000 0.1921 0.1526; neighbours 9 S at 3.31–3.67 Å
Sm ×2 at 0.8875 0.2117 0.6514; neighbours 8 S at 2.84–3.13 Å
P ×2 at 0.6287 0.1897 0.8130; neighbours 4 S at 2.00–2.06 Å
P ×2 at 0.9071 0.1711 0.3389; neighbours 4 S at 2.03–2.05 Å
S ×2 at 0.8976 0.9301 0.2306; neighbours 1 P at 2.03 Å, 1 Sm at 2.86 Å, 4 Rb at 3.47–3.75 Å
S ×2 at 0.7309 0.1945 0.4360; neighbours 1 P at 2.04 Å, 1 Sm at 2.85 Å, 4 Rb at 3.43–3.93 Å
S ×2 at 0.0675 0.9197 0.7599; neighbours 1 P at 2.03 Å, 1 Sm at 2.88 Å, 4 Rb at 3.33–4.01 Å
S ×2 at 0.0658 0.1129 0.4564; neighbours 1 P at 2.05 Å, 2 Sm at 2.89–3.00 Å, 1 Rb at 3.26 Å
S ×2 at 0.1973 0.6952 0.0824; neighbours 1 P at 2.04 Å, 1 Sm at 3.13 Å, 4 Rb at 3.32–3.81 Å
S ×2 at 0.3429 0.4491 0.2950; neighbours 1 P at 2.05 Å, 1 Sm at 2.90 Å, 4 Rb at 3.44–3.71 Å
S ×2 at 0.5569 0.6841 0.1089; neighbours 1 P at 2.00 Å, 5 Rb at 3.31–3.53 Å
S ×2 at 0.3520 0.9381 0.2914; neighbours 1 P at 2.06 Å, 1 Sm at 2.84 Å, 4 Rb at 3.34–3.76 Å
Volume 366.4 Å³ per formula unit, formation energy -1712 kJ/mol

---

Ce3Gd
Space group Pm-3m (No. 221), 4 atoms in the conventional cell
Cell: a = 5.081 Å
Ce ×3 at 0.0000 0.5000 0.5000; neighbours 14 Ce at 3.59–5.08 Å, 4 Gd at 3.59 Å
Gd ×1 at 0.0000 0.0000 0.0000; neighbours 12 Ce at 3.59 Å
Volume 131.1 Å³ per formula unit, formation energy 15 kJ/mol

---

TaSe6
Space group P1 (No. 1), 7 atoms in the conventional cell
Cell: a = 4.725 Å, b = 5.030 Å, c = 18.239 Å, α = 89.59 °, β = 84.53 °, γ = 76.60 °
Ta ×1 at 0.0743 0.0464 0.9602; neighbours 7 Se at 2.45–2.73 Å
Se ×1 at 0.2443 0.1216 0.8320; neighbours 1 Se at 2.42 Å, 1 Ta at 2.45 Å
Se ×1 at 0.9569 0.1634 0.1652; neighbours 2 Se at 2.34–2.44 Å
Se ×1 at 0.3556 0.9417 0.0848; neighbours 2 Se at 2.34–2.46 Å, 1 Ta at 2.73 Å
Se ×1 at 0.6480 0.2853 0.0643; neighbours 2 Se at 2.44 Å, 1 Ta at 2.70 Å
Se ×1 at 0.0875 0.5510 0.9906; neighbours 2 Ta at 2.54–2.62 Å
Se ×1 at 0.6334 0.8906 0.9029; neighbours 1 Se at 2.42 Å, 2 Ta at 2.69 Å
Volume 419.8 Å³ per formula unit, formation energy -40 kJ/mol

---

Na6Zn4Nb4Si5S7O48
Space group P1 (No. 1), 222 atoms in the conventional cell
Cell: a = 8.838 Å, b = 15.076 Å, c = 22.081 Å, α = 89.31 °, β = 89.62 °, γ = 89.75 °
Na: neighbours 5 to 8 O at 2.18–3.05 Å
Nb: neighbours 6 O at 1.80–2.24 Å
Zn: neighbours 4 to 5 O at 1.85–2.33 Å
Si: neighbours 4 O at 1.55–1.74 Å
S: neighbours 4 O at 1.42–1.54 Å
O: neighbours 0 to 1 Si at 1.55–1.74 Å, 0 to 1 Nb at 1.80–2.24 Å, 0 to 2 Na at 2.18–3.05 Å, 0 to 1 S at 1.42–1.54 Å, 0 to 1 Zn at 1.85–2.33 Å
Volume 980.6 Å³ per formula unit, formation energy -15771 kJ/mol

---

Li4MnH8P6O22
Space group P-1 (No. 2), 41 atoms in the conventional cell
Cell: a = 6.909 Å, b = 7.205 Å, c = 8.985 Å, α = 92.23 °, β = 105.64 °, γ = 90.06 °
Li ×2 at 0.8797 0.3740 0.5338; neighbours 4 O at 1.95–2.06 Å
Li ×2 at 0.7765 0.4959 0.2295; neighbours 4 O at 1.91–2.02 Å
Mn ×1 at 0.0000 0.0000 0.0000; neighbours 6 O at 2.15–2.21 Å
P ×2 at 0.7821 0.0541 0.2833; neighbours 4 O at 1.48–1.61 Å
P ×2 at 0.5365 0.2020 0.8436; neighbours 4 O at 1.48–1.60 Å
P ×2 at 0.3192 0.2321 0.5292; neighbours 4 O at 1.46–1.61 Å
H ×2 at 0.2721 0.2248 0.2006; neighbours 1 O at 0.99 Å
H ×2 at 0.2785 0.2798 0.0327; neighbours 1 O at 0.98 Å
H ×2 at 0.9159 0.3348 0.8214; neighbours 1 O at 0.97 Å
H ×2 at 0.1094 0.4535 0.1875; neighbours 1 O at 0.98 Å
O ×2 at 0.4378 0.9980 0.8266; neighbours 2 P at 1.60 Å
O ×2 at 0.2227 0.0397 0.5592; neighbours 2 P at 1.60 Å
O ×2 at 0.7959 0.2570 0.3181; neighbours 1 P at 1.48 Å, 2 Li at 1.91–2.02 Å
O ×2 at 0.0644 0.0365 0.7823; neighbours 1 P at 1.49 Å, 1 Mn at 2.15 Å
O ×2 at 0.7519 0.1901 0.9279; neighbours 1 P at 1.48 Å, 1 Mn at 2.17 Å
O ×2 at 0.1877 0.2476 0.0952; neighbours 2 H at 0.98 Å, 1 Mn at 2.21 Å
O ×2 at 0.5236 0.2422 0.6670; neighbours 2 P at 1.60 Å
O ×2 at 0.3756 0.2196 0.3836; neighbours 1 P at 1.46 Å
O ×2 at 0.4070 0.3374 0.8990; neighbours 1 P at 1.48 Å, 1 Li at 1.93 Å
O ×2 at 0.0554 0.5598 0.2332; neighbours 2 H at 0.97 Å, 2 Li at 1.97–2.06 Å
O ×2 at 0.1835 0.3841 0.5576; neighbours 1 P at 1.50 Å, 3 Li at 1.95–2.05 Å
Volume 430.3 Å³ per formula unit, formation energy -8369 kJ/mol

---

ScMn4Al8
Space group I4/mmm (No. 139), 26 atoms in the conventional cell
Cell: a = 8.690 Å, c = 5.163 Å
Sc ×2 at 0.0000 0.0000 0.0000; neighbours 12 Al at 2.89–3.23 Å, 8 Mn at 3.33 Å
Mn ×8 at 0.7500 0.2500 0.7500; neighbours 8 Al at 2.54–2.63 Å, 2 Mn at 2.58 Å, 2 Sc at 3.33 Å
Al ×8 at 0.0000 0.6671 0.0000; neighbours 4 Mn at 2.63 Å, 5 Al at 2.75–2.90 Å, 1 Sc at 2.89 Å
Al ×8 at 0.0000 0.2227 0.5000; neighbours 4 Mn at 2.54 Å, 6 Al at 2.74–2.81 Å, 2 Sc at 3.23 Å
Volume 195.0 Å³ per formula unit, formation energy -394 kJ/mol

* * *

Relaxed crystal structures (±0.05 eV per atom)

LiMnSiO4
Space group Pbca (No. 61), 56 atoms in the conventional cell
Cell: a = 5.790 Å, b = 7.208 Å, c = 15.736 Å
Li ×8 at 0.5640 0.2803 0.2734; neighbours 3 O at 1.84–1.97 Å
Mn ×8 at 0.8885 0.1699 0.5331; neighbours 5 O at 1.85–2.05 Å
Si ×8 at 0.4048 0.0344 0.6129; neighbours 4 O at 1.57–1.67 Å
O ×8 at 0.3315 0.9853 0.0523; neighbours 1 Si at 1.67 Å, 2 Mn at 1.92–1.99 Å
O ×8 at 0.8470 0.1095 0.7958; neighbours 1 Si at 1.57 Å, 2 Li at 1.84 Å
O ×8 at 0.9654 0.1663 0.1187; neighbours 1 Si at 1.63 Å, 1 Mn at 1.85 Å, 1 Li at 1.97 Å
O ×8 at 0.5652 0.1769 0.5556; neighbours 1 Si at 1.65 Å, 2 Mn at 1.91–2.05 Å
Volume 82.1 Å³ per formula unit, formation energy -17.88 eV per formula unit

Tb3WB7
Space group Cmcm (No. 63), 44 atoms in the conventional cell
Cell: a = 3.451 Å, b = 16.001 Å, c = 9.459 Å
Tb ×8 at 0.0000 0.1068 0.4390; neighbours 11 B at 2.64–2.73 Å, 2 W at 3.06–3.13 Å, 7 Tb at 3.44–3.68 Å
Tb ×4 at 0.5000 0.2553 0.2500; neighbours 11 B at 2.65–3.38 Å, 1 W at 3.06 Å, 8 Tb at 3.44–3.68 Å
B ×8 at 0.0000 0.2727 0.4679; neighbours 3 B at 1.84–1.97 Å, 6 Tb at 2.67–2.73 Å
B ×8 at 0.0000 0.3653 0.1474; neighbours 3 B at 1.84–1.94 Å, 2 W at 2.37 Å, 4 Tb at 2.65 Å
B ×8 at 0.0000 0.4799 0.0919; neighbours 3 B at 1.81–1.91 Å, 2 W at 2.35 Å, 4 Tb at 2.64–2.68 Å
B ×4 at 0.5000 0.0438 0.2500; neighbours 2 B at 1.81 Å, 2 W at 2.33 Å, 5 Tb at 2.68–3.38 Å
W ×4 at 0.5000 0.4463 0.2500; neighbours 10 B at 2.33–2.37 Å, 5 Tb at 3.06–3.13 Å, 2 W at 3.45 Å
Volume 130.6 Å³ per formula unit, formation energy -6.85 eV per formula unit

SnH12C6N2O4
Space group C2/c (No. 15), 200 atoms in the conventional cell
Cell: a = 11.637 Å, b = 12.940 Å, c = 13.829 Å, β = 112.90 °
Sn ×8 at 0.3331 0.7229 0.1624; neighbours 6 O at 2.12–2.83 Å
H ×8 at 0.8334 0.6971 0.9205; neighbours 1 C at 1.09 Å
H ×8 at 0.8514 0.5645 0.8953; neighbours 1 C at 1.09 Å
H ×8 at 0.9565 0.6591 0.8838; neighbours 1 C at 1.08 Å
H ×8 at 0.8724 0.6235 0.1274; neighbours 1 C at 1.09 Å
H ×8 at 0.8688 0.5060 0.0596; neighbours 1 C at 1.09 Å
H ×8 at 0.0025 0.5393 0.1726; neighbours 1 C at 1.08 Å
H ×8 at 0.8178 0.8850 0.2831; neighbours 1 C at 1.09 Å
H ×8 at 0.7892 0.0157 0.3057; neighbours 1 C at 1.09 Å
H ×8 at 0.8240 0.9226 0.4086; neighbours 1 C at 1.09 Å
H ×8 at 0.0372 0.8225 0.3527; neighbours 1 C at 1.09 Å
H ×8 at 0.0492 0.8503 0.4820; neighbours 1 C at 1.09 Å
H ×8 at 0.6544 0.4086 0.4335; neighbours 1 C at 1.08 Å
C ×8 at 0.0989 0.6574 0.0771; neighbours 2 O at 1.28 Å, 1 N at 1.34 Å
C ×8 at 0.9013 0.6360 0.9278; neighbours 3 H at 1.08 Å, 1 N at 1.45 Å
C ×8 at 0.9283 0.5694 0.1031; neighbours 3 H at 1.08 Å, 1 N at 1.45 Å
C ×8 at 0.5151 0.5646 0.3641; neighbours 2 O at 1.27–1.30 Å, 1 N at 1.34 Å
C ×8 at 0.8434 0.9474 0.3410; neighbours 3 H at 1.09 Å, 1 N at 1.45 Å
C ×8 at 0.0593 0.8827 0.4129; neighbours 3 H at 1.08 Å, 1 N at 1.45 Å
N ×8 at 0.9826 0.6190 0.0366; neighbours 3 C at 1.34–1.45 Å
N ×8 at 0.9750 0.9693 0.3730; neighbours 3 C at 1.34–1.45 Å
O ×8 at 0.1449 0.7058 0.0197; neighbours 1 C at 1.28 Å, 2 Sn at 2.32–2.78 Å
O ×8 at 0.6673 0.1449 0.1749; neighbours 1 C at 1.28 Å, 1 Sn at 2.24 Å
O ×8 at 0.4392 0.6388 0.3295; neighbours 1 C at 1.27 Å, 2 Sn at 2.42–2.83 Å
O ×8 at 0.6343 0.5779 0.3928; neighbours 1 C at 1.30 Å, 1 Sn at 2.12 Å
Volume 239.8 Å³ per formula unit, formation energy -12.25 eV per formula unit

ClO
Space group Cm (No. 8), 4 atoms in the conventional cell
Cell: a = 5.434 Å, b = 4.386 Å, c = 3.486 Å, β = 105.06 °
Cl ×2 at 0.5911 0.5000 0.9101
O ×2 at 0.9092 0.5000 0.5899
Volume 40.1 Å³ per formula unit, formation energy 2.99 eV per formula unit

MgV8O8F8
Space group P-1 (No. 2), 25 atoms in the conventional cell
Cell: a = 4.812 Å, b = 5.518 Å, c = 10.384 Å, α = 96.54 °, β = 91.61 °, γ = 90.99 °
Mg ×1 at 0.0000 0.0000 0.0000; neighbours 2 O at 1.88 Å, 4 F at 2.02–2.15 Å
V ×2 at 0.4669 0.6241 0.3666; neighbours 3 O at 1.87–2.01 Å, 3 F at 2.02–2.13 Å
V ×2 at 0.5154 0.1213 0.8762; neighbours 3 O at 2.05–2.13 Å, 3 F at 2.07–2.14 Å
V ×2 at 0.9794 0.1284 0.3937; neighbours 3 O at 1.89–2.03 Å, 3 F at 2.00–2.21 Å, 1 V at 2.76 Å
V ×2 at 0.0551 0.5778 0.8379; neighbours 3 O at 1.83–1.97 Å, 3 F at 2.04–2.53 Å
O ×2 at 0.7949 0.4137 0.3216; neighbours 3 V at 1.83–2.03 Å
O ×2 at 0.8080 0.1507 0.5557; neighbours 3 V at 1.89–1.98 Å
O ×2 at 0.7057 0.4082 0.7985; neighbours 3 V at 1.87–2.07 Å
O ×2 at 0.6944 0.1838 0.0589; neighbours 1 Mg at 1.88 Å, 3 V at 1.97–2.13 Å
F ×2 at 0.8294 0.6917 0.0531; neighbours 1 Mg at 2.02 Å, 3 V at 2.04–2.53 Å
F ×2 at 0.8537 0.9046 0.8034; neighbours 3 V at 2.12–2.21 Å, 1 Mg at 2.15 Å
F ×2 at 0.6857 0.6607 0.5486; neighbours 3 V at 2.01–2.13 Å
F ×2 at 0.6789 0.9093 0.3055; neighbours 3 V at 2.00–2.07 Å
Volume 273.8 Å³ per formula unit, formation energy -67.14 eV per formula unit

Ti3Pt5
Space group Ibam (No. 72), 32 atoms in the conventional cell
Cell: a = 5.438 Å, b = 10.935 Å, c = 8.127 Å
Ti ×8 at 0.2881 0.1436 0.0000; neighbours 10 Pt at 2.64–2.81 Å, 5 Ti at 3.01–3.90 Å
Ti ×4 at 0.0000 0.0000 0.2500; neighbours 8 Pt at 2.62–2.72 Å, 4 Ti at 3.01 Å
Pt ×8 at 0.7167 0.6063 0.0000; neighbours 6 Ti at 2.62–2.78 Å, 7 Pt at 2.79–3.31 Å
Pt ×8 at 0.0000 0.2441 0.2500; neighbours 5 Ti at 2.64–2.79 Å, 7 Pt at 2.72–3.03 Å
Pt ×4 at 0.5000 0.0000 0.7500; neighbours 6 Ti at 2.72–2.81 Å, 6 Pt at 2.80 Å
Volume 120.8 Å³ per formula unit, formation energy -7.45 eV per formula unit